Crystal structures (computed, ±0.05 eV per atom)

### Sr3Mg
Space group P-6m2 (No. 187), 4 atoms in the conventional cell
Cell: a = 4.195 Å, c = 12.382 Å
Sr ×1 at 0.0000 0.0000 0.5000
Sr ×2 at 0.3333 0.6667 0.7829
Mg ×1 at 0.0000 0.0000 0.0000
Volume 188.7 Å³ per formula unit, formation energy 0.26 eV per formula unit

### Sr2Cu2TmGaO7
Space group Ima2 (No. 46), 52 atoms in the conventional cell
Cell: a = 22.684 Å, b = 5.442 Å, c = 5.351 Å
Sr ×8 at 0.6501 0.9850 0.9900
Tm ×4 at 0.5000 0.5000 0.4924
Ga ×4 at 0.7500 0.4293 0.9486
Cu ×8 at 0.5714 0.0006 0.4929
O ×4 at 0.7500 0.3839 0.5980
O ×8 at 0.6756 0.9580 0.5142
O ×8 at 0.5607 0.7538 0.2393
O ×8 at 0.5634 0.2467 0.7463
Volume 165.1 Å³ per formula unit, formation energy -31.94 eV per formula unit

### CaH16O10
Space group P1 (No. 1), 54 atoms in the conventional cell
Cell: a = 6.162 Å, b = 6.298 Å, c = 10.932 Å, α = 88.81 °, β = 89.77 °, γ = 88.81 °
Ca ×1 at 0.0094 0.0014 0.2492
Ca ×1 at 0.9927 0.0106 0.7413
H ×1 at 0.6319 0.2706 0.3457
H ×1 at 0.5694 0.0323 0.3591
H ×1 at 0.3927 0.7222 0.3540
H ×1 at 0.3091 0.8699 0.4598
H ×1 at 0.9785 0.5585 0.3767
H ×1 at 0.7353 0.6160 0.3528
H ×1 at 0.2879 0.3686 0.3465
H ×1 at 0.1419 0.3009 0.4580
H ×1 at 0.6349 0.7013 0.8462
H ×1 at 0.6472 0.9493 0.8731
H ×1 at 0.3228 0.0616 0.8862
H ×1 at 0.3423 0.3078 0.8469
H ×1 at 0.8132 0.2551 0.9549
H ×1 at 0.6707 0.3473 0.8447
H ×1 at 0.3006 0.6653 0.8517
H ×1 at 0.1515 0.7307 0.9629
H ×1 at 0.3774 0.7478 0.6438
H ×1 at 0.4404 0.9870 0.6304
H ×1 at 0.6157 0.2938 0.6365
H ×1 at 0.6963 0.1439 0.5312
H ×1 at 0.0237 0.4498 0.6310
H ×1 at 0.2670 0.3926 0.6403
H ×1 at 0.7262 0.6430 0.6419
H ×1 at 0.8715 0.7178 0.5331
H ×1 at 0.4521 0.0379 0.1320
H ×1 at 0.2921 0.1744 0.0517
H ×1 at 0.7386 0.8546 0.0438
H ×1 at 0.6438 0.7344 0.1575
H ×1 at 0.3090 0.5983 0.1555
H ×1 at 0.0749 0.5831 0.2099
H ×1 at 0.7367 0.3777 0.1430
H ×1 at 0.9762 0.4074 0.0968
O ×1 at 0.5217 0.5009 0.3206
O ×1 at 0.4870 0.5096 0.8033
O ×1 at 0.4923 0.5188 0.6673
O ×1 at 0.5410 0.5239 0.1850
O ×1 at 0.6931 0.1254 0.3675
O ×1 at 0.3253 0.8646 0.3711
O ×1 at 0.8807 0.6820 0.3703
O ×1 at 0.1424 0.3127 0.3685
O ×1 at 0.7306 0.8179 0.8727
O ×1 at 0.2451 0.1961 0.8803
O ×1 at 0.7711 0.2287 0.8709
O ×1 at 0.1994 0.7778 0.8827
O ×1 at 0.3151 0.8944 0.6274
O ×1 at 0.6791 0.1495 0.6202
O ×1 at 0.1236 0.3287 0.6224
O ×1 at 0.8698 0.7057 0.6224
O ×1 at 0.3081 0.1050 0.1311
O ×1 at 0.7092 0.8761 0.1301
O ×1 at 0.1517 0.6513 0.1437
O ×1 at 0.8720 0.2978 0.1143
Volume 212.0 Å³ per formula unit, formation energy -32.97 eV per formula unit

### CaSn3S7
Space group P2_1/c (No. 14), 44 atoms in the conventional cell
Cell: a = 6.607 Å, b = 12.810 Å, c = 13.433 Å, β = 110.84 °
Ca ×4 at 0.4671 0.3984 0.7632
Sn ×4 at 0.9810 0.1890 0.7774
Sn ×4 at 0.9196 0.4047 0.5662
Sn ×4 at 0.9386 0.6339 0.0066
S ×4 at 0.9442 0.0021 0.7523
S ×4 at 0.7342 0.5567 0.4636
S ×4 at 0.7332 0.4659 0.9662
S ×4 at 0.7032 0.2947 0.6451
S ×4 at 0.2210 0.7823 0.0964
S ×4 at 0.2228 0.2129 0.6667
S ×4 at 0.7221 0.7097 0.1010
Volume 265.6 Å³ per formula unit, formation energy -8.25 eV per formula unit

### Ag2BaSnS4
Space group I222 (No. 23), 16 atoms in the conventional cell
Cell: a = 6.826 Å, b = 7.142 Å, c = 8.038 Å
Ba ×2 at 0.5000 0.0000 0.0000
Ag ×4 at 0.5000 0.5000 0.8068
Sn ×2 at 0.0000 0.5000 0.0000
S ×8 at 0.7024 0.8060 0.6699
Volume 195.9 Å³ per formula unit, formation energy -7.53 eV per formula unit

### BaCu2P2
Space group Fdd2 (No. 43), 80 atoms in the conventional cell
Cell: a = 5.656 Å, b = 23.039 Å, c = 13.168 Å
Ba ×16 at 0.7306 0.1649 0.2012
Cu ×16 at 0.2082 0.1675 0.0868
Cu ×16 at 0.4481 0.1736 0.4239
P ×16 at 0.0449 0.2552 0.0359
P ×16 at 0.4233 0.2748 0.3759
Volume 107.2 Å³ per formula unit, formation energy -1.05 eV per formula unit